## Polymorphs of Ba10N5IBr4 (calculated, ±3 kcal/mol)

A) P-1, 583.0 Å³ per formula unit, relative energy 1.9 kcal/mol
   Ba: 3 N at 2.74–2.82 Å, 2 to 3 Br at 3.41–3.46 Å, 0 to 1 I at 3.49 Å
   I: 6 Ba at 3.49 Å
   Br: 6 Ba at 3.41–3.46 Å
   N: 6 Ba at 2.74–2.82 Å
B) R-3m, 581.4 Å³ per formula unit, relative energy 0.0 kcal/mol
   Ba: 3 N at 2.79 Å, 0 to 3 Br at 3.41 Å, 0 to 3 I at 3.59 Å
   I: 6 Ba at 3.59 Å
   Br: 6 Ba at 3.41 Å
   N: 6 Ba at 2.79 Å

* * *

## Polymorphs of Ba11W4O23 (±7 meV/atom)

A) P1, 633.7 Å³ per formula unit, relative energy 0 meV/atom
   Ba: 7 to 12 O at 2.47–3.61 Å
   W: 5 to 6 O at 1.81–1.95 Å
   O: 1 W at 1.81–1.95 Å, 3 to 5 Ba at 2.47–3.61 Å
B) P1, 644.0 Å³ per formula unit, relative energy 68 meV/atom
   Ba: 6 to 12 O at 2.48–3.63 Å
   W: 4 to 7 O at 1.82–2.84 Å
   O: 1 W at 1.82–2.84 Å, 3 to 5 Ba at 2.48–3.63 Å, 0 to 1 O at 1.49 Å